FeBi5Ti3O15 polymorphs (computed, ±7 meV/atom)

a) P1, 309.7 Å³ per formula unit, energy above the lowest 9 meV/atom; a = 3.857 Å, b = 3.931 Å, c = 20.588 Å, α = 84.9 °, β = 84.9 °, γ = 89.2 °
   Ti: 6 O at 1.71–2.39 Å
   Fe: 6 O at 1.90–2.21 Å
   Bi: 5 to 9 O at 2.15–2.92 Å
   O: 0 to 2 Fe at 1.90–2.21 Å, 1 to 4 Bi at 2.15–2.92 Å, 0 to 2 Ti at 1.71–2.39 Å

b) P2_1, 301.0 Å³ per formula unit, energy above the lowest 0 meV/atom; a = 5.438 Å, b = 5.473 Å, c = 20.406 Å, β = 97.6 °
   Ti: 6 O at 1.75–2.32 Å
   Fe: 6 O at 1.92–2.09 Å
   Bi: 6 to 8 O at 2.17–2.69 Å
   O: 0 to 2 Ti at 1.75–2.32 Å, 1 to 4 Bi at 2.17–2.69 Å, 0 to 1 Fe at 1.92–2.09 Å

---

FeBiO3 polymorphs (±0.8 kcal/mol)

a) Pnma, 59.0 Å³ per formula unit, energy above the lowest 1.9 kcal/mol; a = 5.629 Å, b = 7.772 Å, c = 5.395 Å
   Fe: 6 O at 2.02 Å
   Bi: 8 O at 2.25–2.69 Å
   O: 2 Fe at 2.02 Å, 2 to 3 Bi at 2.25–2.69 Å
b) P1, 74.7 Å³ per formula unit, energy above the lowest 87.2 kcal/mol; a = 4.601 Å, b = 6.048 Å, c = 6.167 Å, α = 110.1 °, β = 105.5 °, γ = 98.9 °
   Fe: 4 to 5 O at 1.91–2.11 Å
   Bi: 3 O at 2.12–2.50 Å
   O: 0 to 1 O at 1.49–1.50 Å, 1 to 2 Fe at 1.91–2.11 Å, 0 to 2 Bi at 2.12–2.50 Å
c) R3c, 61.5 Å³ per formula unit, energy above the lowest 0.0 kcal/mol; a = 5.559 Å, c = 13.797 Å
   Fe: 6 O at 1.95–2.10 Å
   Bi: 6 O at 2.25–2.52 Å
   O: 2 Fe at 1.95–2.10 Å, 2 Bi at 2.25–2.52 Å
d) Cm, 66.5 Å³ per formula unit, energy above the lowest 1.3 kcal/mol; a = 5.340 Å, b = 5.317 Å, c = 4.693 Å, β = 93.0 °
   Fe: 5 O at 1.84–2.01 Å
   Bi: 7 O at 2.17–2.84 Å
   O: 1 to 2 Fe at 1.84–2.01 Å, 2 to 3 Bi at 2.17–2.84 Å
e) C2/m, 60.5 Å³ per formula unit, energy above the lowest 0.6 kcal/mol; a = 17.647 Å, b = 7.815 Å, c = 5.541 Å, β = 108.0 °
   Fe: 6 O at 1.91–2.13 Å
   Bi: 4 to 8 O at 2.16–2.83 Å
   O: 2 Fe at 1.91–2.13 Å, 2 Bi at 2.16–2.83 Å
f) P1, 74.1 Å³ per formula unit, energy above the lowest 88.4 kcal/mol; a = 5.268 Å, b = 5.682 Å, c = 5.909 Å, α = 69.5 °, β = 64.2 °, γ = 86.8 °
   Fe: 4 to 5 O at 1.86–2.05 Å
   Bi: 3 to 4 O at 2.29–2.83 Å
   O: 1 to 2 Fe at 1.86–2.05 Å, 0 to 2 Bi at 2.29–2.83 Å, 0 to 1 O at 1.48–1.50 Å
g) R3m, 63.9 Å³ per formula unit, energy above the lowest 1.9 kcal/mol; a = 5.599 Å, c = 7.060 Å
   Fe: 6 O at 1.92–2.12 Å
   Bi: 9 O at 2.16–2.92 Å
   O: 2 Fe at 1.92–2.12 Å, 3 Bi at 2.16–2.92 Å
h) R3, 120.9 Å³ per formula unit, energy above the lowest 59.3 kcal/mol; a = 5.827 Å, c = 12.335 Å
   Fe: 3 O at 1.80 Å
   Bi: 3 O at 2.03 Å
   O: 1 Fe at 1.80 Å, 1 Bi at 2.03 Å

---

FeC4N3S2O5 polymorphs (±10 kJ/mol)

1) P-1, 234.1 Å³ per formula unit, relative energy 0.0 kJ/mol; a = 5.832 Å, b = 7.121 Å, c = 11.765 Å, α = 79.6 °, β = 81.0 °, γ = 79.1 °
   Fe: 2 N at 1.67 Å, 2 S at 2.23 Å
   C: 0 to 2 C at 1.21–1.44 Å, 0 to 1 N at 1.18–1.31 Å, 0 to 2 O at 1.20–1.37 Å
   S: 1 S at 2.17 Å, 0 to 2 Fe at 2.23 Å, 0 to 2 O at 1.45–1.68 Å
   N: 0 to 1 O at 1.16 Å, 0 to 1 Fe at 1.67 Å, 0 to 2 C at 1.18–1.31 Å
   O: 0 to 1 C at 1.20–1.37 Å, 0 to 1 S at 1.45–1.68 Å, 0 to 1 N at 1.16 Å

2) P-1, 232.1 Å³ per formula unit, relative energy 262.4 kJ/mol; a = 6.061 Å, b = 6.902 Å, c = 12.021 Å, α = 79.3 °, β = 89.4 °, γ = 70.2 °
   Fe: 2 N at 1.72 Å, 2 S at 2.23 Å, 1 Fe at 2.63 Å
   C: 0 to 3 C at 1.33–1.44 Å, 0 to 1 N at 1.18–1.34 Å
   S: 1 S at 2.23 Å, 0 to 2 Fe at 2.23 Å, 0 to 3 O at 1.43 Å
   N: 0 to 1 O at 1.13 Å, 0 to 1 Fe at 1.72 Å, 0 to 2 C at 1.18–1.34 Å
   O: 0 to 1 S at 1.43 Å, 0 to 1 N at 1.13 Å

3) P-1, 216.1 Å³ per formula unit, relative energy 116.3 kJ/mol; a = 6.415 Å, b = 7.526 Å, c = 9.495 Å, α = 73.8 °, β = 79.6 °, γ = 83.7 °
   Fe: 2 N at 1.67 Å, 1 C at 1.96 Å, 2 S at 2.29–2.32 Å
   C: 0 to 3 C at 1.35–1.45 Å, 0 to 1 N at 1.18–1.32 Å, 0 to 1 Fe at 1.96 Å
   S: 1 S at 2.16 Å, 0 to 2 Fe at 2.29–2.32 Å, 0 to 3 O at 1.44 Å
   N: 0 to 1 O at 1.14 Å, 0 to 1 Fe at 1.67 Å, 0 to 2 C at 1.18–1.32 Å
   O: 0 to 1 S at 1.44 Å, 0 to 1 N at 1.14 Å

---

FeCl2 polymorphs (±1.9 kJ/mol)

a) P-3m1, 63.9 Å³ per formula unit, energy above the lowest 0.0 kJ/mol; a = 3.575 Å, c = 5.776 Å
   Fe (0.000, 0.000, 0.000): 6 Cl at 2.47 Å
   Cl (0.667, 0.333, 0.764): 3 Fe at 2.47 Å
b) R-3m, 64.2 Å³ per formula unit, energy above the lowest 0.1 kJ/mol; a = 3.576 Å, c = 17.406 Å
   Fe (0.667, 0.333, 0.333): 6 Cl at 2.47 Å
   Cl (0.667, 0.333, 0.078): 3 Fe at 2.47 Å